Crystal structures of La5C2I9 (computed, ±7 meV/atom)

a) P-1, 556.1 Å³ per formula unit, energy above the lowest 0 meV/atom
   La: 1 to 2 C at 2.34–2.54 Å, 6 to 7 I at 3.18–4.24 Å
   C: 1 C at 1.46 Å, 4 La at 2.34–2.54 Å
   I: 3 to 5 La at 3.18–4.24 Å

b) Pbca, 597.2 Å³ per formula unit, energy above the lowest 12 meV/atom
   La: 1 to 2 C at 2.33–2.54 Å, 5 to 8 I at 3.14–4.26 Å
   C: 1 C at 1.46 Å, 4 La at 2.33–2.54 Å
   I: 3 to 5 La at 3.14–4.26 Å